Relaxed crystal structures (computed, machine-learned potential, ±0.05 eV per atom)

Mg2RhCd
Space group Fm-3m (No. 225), 16 atoms in the conventional cell
Cell: a = 6.461 Å
Mg ×8 at 0.2500 0.7500 0.2500; neighbours 4 Rh at 2.80 Å, 4 Cd at 2.80 Å, 6 Mg at 3.23 Å
Cd ×4 at 0.0000 0.0000 0.0000; neighbours 8 Mg at 2.80 Å, 6 Rh at 3.23 Å
Rh ×4 at 0.5000 0.0000 0.0000; neighbours 8 Mg at 2.80 Å, 6 Cd at 3.23 Å
Volume 67.4 Å³ per formula unit, formation energy -1.08 eV per formula unit
Same arrangement of atoms: V2ReFe, Tc2CuSi, TaVMo2, CrNi2Al

---

Mg2RhCd
Space group P4/mmm (No. 123), 4 atoms in the conventional cell
Cell: a = 4.475 Å, c = 3.375 Å
Mg ×2 at 0.5000 0.0000 0.0000; neighbours 4 Rh at 2.80 Å, 4 Cd at 2.80 Å, 6 Mg at 3.16–3.37 Å
Cd ×1 at 0.0000 0.0000 0.5000; neighbours 8 Mg at 2.80 Å, 4 Rh at 3.16 Å, 2 Cd at 3.37 Å
Rh ×1 at 0.5000 0.5000 0.5000; neighbours 8 Mg at 2.80 Å, 4 Cd at 3.16 Å, 2 Rh at 3.37 Å
Volume 67.6 Å³ per formula unit, formation energy -1.03 eV per formula unit
Same arrangement of atoms: Ti2NbMo, Hf2MnRe, Hf2VRh, HfMoTc2

---

MgCdS2
Space group P4/mmm (No. 123), 4 atoms in the conventional cell
Cell: a = 3.754 Å, c = 5.315 Å
Mg ×1 at 0.5000 0.5000 0.5000; neighbours 6 S at 2.65 Å
Cd ×1 at 0.0000 0.0000 0.0000; neighbours 6 S at 2.65 Å
S ×1 at 0.0000 0.0000 0.5000; neighbours 4 Mg at 2.65 Å, 2 Cd at 2.66 Å
S ×1 at 0.5000 0.5000 0.0000; neighbours 4 Cd at 2.65 Å, 2 Mg at 2.66 Å
Volume 74.9 Å³ per formula unit, formation energy -4.82 eV per formula unit
Same arrangement of atoms: TaVN2, NaLiCl2, NaPrS2, Eu2PCl

---

Mg14CdSb
Space group P-6m2 (No. 187), 16 atoms in the conventional cell
Cell: a = 6.327 Å, c = 10.328 Å
Mg ×3 at 0.9984 0.4992 0.0000; neighbours 10 Mg at 3.14–3.18 Å, 2 Cd at 3.16 Å
Mg ×3 at 0.9988 0.4994 0.5000; neighbours 10 Mg at 3.15–3.19 Å, 2 Sb at 3.16 Å
Mg ×6 at 0.1678 0.8322 0.2471; neighbours 10 Mg at 3.14–3.19 Å, 1 Cd at 3.14 Å, 1 Sb at 3.19 Å
Mg ×2 at 0.6667 0.3333 0.2512; neighbours 12 Mg at 3.15–3.17 Å
Cd ×1 at 0.0000 0.0000 0.0000; neighbours 12 Mg at 3.14–3.16 Å
Sb ×1 at 0.0000 0.0000 0.5000; neighbours 12 Mg at 3.16–3.19 Å
Volume 358.1 Å³ per formula unit, formation energy -0.76 eV per formula unit
Same arrangement of atoms: Mg14FeSb, KMg14Sn, Mg14VMo, Mg14WNi